## Mixtures of solids and their lowest-energy products at 0 K (computed, from a machine-learned potential)

HfI4 + Nb: no products of lower energy found

RuBr3 + PBr3: no products of lower energy found

2 PdS2 + 2 BaS → BaS2 + BaPd2S4
Formation energies (kJ/mol): PdS2 -94.3; BaS -473.4; BaS2 -495.4; BaPd2S4 -670.9.
ΔE = 1×(-495.4) + 1×(-670.9) − 2×(-94.3) − 2×(-473.4) ≈ -31 ± 20 kJ/mol

BaBr2 + CoBr2: no products of lower energy found
FeI2 + KI: no products of lower energy found
WCl4 + 2 Zn ⟶ W + 2 ZnCl2   -89 ± 3 kcal/mol
5 V2O5 + 15 CdO ⟶ 3 Cd2V2O7 + Cd9V4O19   -137 ± 15 kcal/mol

CsCl + Na: no products of lower energy found
2 As2Te3 + 4 Er ⟶ As + ErTe3 + 3 ErAsTe   -381 ± 12 kcal/mol
WCl4 + Mo ⟶ MoCl2 + WCl2   -21 ± 3 kcal/mol
2 KI + NdI3 ⟶ K2NdI5   -14 ± 1.3 kcal/mol

IrCl3 + GeCl4: no products of lower energy found
Rh2O3 + Au: no products of lower energy found
SrF2 + Tc: no products of lower energy found
36 GaI3 + 27 Ti → 21 GaI2 + 5 TiGa3 + 22 TiI3   -952 ± 18 kcal/mol
Hg2I2 + Bi: no products of lower energy found
GeI4 + TiI4: no products of lower energy found
AcCl3 + W: no products of lower energy found
AsI3 + FeI2: no products of lower energy found
ThS2 + In2S3: no products of lower energy found
SrSe + Pb: no products of lower energy found